Relaxed crystal structures (computed, ±3 kJ/mol per atom)

### Li9Co5Mn2O16
Space group P1 (No. 1), 32 atoms in the conventional cell
Cell: a = 2.834 Å, b = 6.305 Å, c = 14.950 Å, α = 88.60 °, β = 89.02 °, γ = 77.04 °
Li ×1 at 0.9087 0.1394 0.7972; neighbours 6 O at 1.87–2.31 Å
Li ×1 at 0.1951 0.6080 0.5653; neighbours 6 O at 2.05–2.22 Å
Li ×1 at 0.4509 0.1264 0.3174; neighbours 6 O at 2.04–2.15 Å
Li ×1 at 0.5340 0.9031 0.6753; neighbours 6 O at 1.99–2.30 Å
Li ×1 at 0.8279 0.3741 0.4421; neighbours 6 O at 1.94–2.21 Å
Li ×1 at 0.0907 0.8738 0.1948; neighbours 6 O at 2.05–2.11 Å
Li ×1 at 0.7324 0.6141 0.0735; neighbours 6 O at 2.00–2.43 Å
Li ×1 at 0.2779 0.3704 0.9310; neighbours 6 O at 2.02–2.39 Å
Li ×1 at 0.8593 0.2514 0.6260; neighbours 6 O at 1.98–2.11 Å
Mn ×1 at 0.0001 0.0000 0.0046; neighbours 6 O at 1.88–2.14 Å
Mn ×1 at 0.5921 0.7515 0.8714; neighbours 6 O at 1.86–1.96 Å
Co ×1 at 0.2319 0.4980 0.7445; neighbours 6 O at 1.84–2.01 Å
Co ×1 at 0.4912 0.0057 0.5000; neighbours 6 O at 1.78–1.96 Å
Co ×1 at 0.7693 0.4991 0.2518; neighbours 6 O at 1.90–1.93 Å
Co ×1 at 0.1340 0.7482 0.3754; neighbours 6 O at 1.90–1.93 Å
Co ×1 at 0.4054 0.2467 0.1298; neighbours 6 O at 1.90–1.95 Å
O ×1 at 0.4226 0.0471 0.9106; neighbours 3 Mn at 1.89–2.14 Å, 3 Li at 2.02–2.31 Å
O ×1 at 0.7057 0.5658 0.6662; neighbours 2 Co at 1.88 Å, 4 Li at 2.04–2.08 Å
O ×1 at 0.9795 0.0416 0.4123; neighbours 3 Co at 1.90–1.94 Å, 3 Li at 2.05–2.10 Å
O ×1 at 0.0732 0.8038 0.7902; neighbours 2 Mn at 1.89 Å, 1 Co at 2.01 Å, 3 Li at 2.07–2.30 Å
O ×1 at 0.3606 0.2884 0.5244; neighbours 1 Co at 1.78 Å, 5 Li at 1.94–2.11 Å
O ×1 at 0.6186 0.7938 0.2893; neighbours 3 Co at 1.91–1.93 Å, 3 Li at 2.05–2.10 Å
O ×1 at 0.2560 0.5410 0.1653; neighbours 3 Co at 1.90–1.93 Å, 3 Li at 2.01–2.10 Å
O ×1 at 0.8844 0.2983 0.0434; neighbours 2 Co at 1.93 Å, 1 Mn at 1.94 Å, 3 Li at 2.00–2.39 Å
O ×1 at 0.3799 0.2068 0.7188; neighbours 1 Co at 1.84 Å, 5 Li at 1.87–2.01 Å
O ×1 at 0.6474 0.7053 0.4590; neighbours 3 Co at 1.90–1.96 Å, 3 Li at 2.06–2.22 Å
O ×1 at 0.9198 0.2039 0.2138; neighbours 3 Co at 1.91 Å, 3 Li at 2.05–2.15 Å
O ×1 at 0.0281 0.9393 0.5786; neighbours 2 Co at 1.86–1.90 Å, 4 Li at 2.03–2.06 Å
O ×1 at 0.2842 0.4543 0.3351; neighbours 3 Co at 1.90 Å, 3 Li at 2.04–2.21 Å
O ×1 at 0.5805 0.9429 0.0961; neighbours 2 Mn at 1.88–2.12 Å, 1 Co at 1.94 Å, 3 Li at 2.05–2.11 Å
O ×1 at 0.1166 0.6970 0.9586; neighbours 3 Mn at 1.94–2.00 Å, 3 Li at 2.06–2.43 Å
O ×1 at 0.7421 0.4610 0.8382; neighbours 1 Mn at 1.86 Å, 2 Co at 2.00 Å, 3 Li at 2.05–2.08 Å
Volume 260.3 Å³ per formula unit, formation energy -5676 kJ/mol

### Li3CoMnO5
Space group C2/m (No. 12), 40 atoms in the conventional cell
Cell: a = 20.455 Å, b = 2.803 Å, c = 5.748 Å, β = 97.16 °
Li ×4 at 0.8053 0.0000 0.9030; neighbours 6 O at 1.92–2.17 Å
Li ×4 at 0.9155 0.5000 0.7308; neighbours 6 O at 1.89–2.46 Å
Li ×2 at 0.0000 0.0000 0.5000; neighbours 6 O at 2.00–2.16 Å
Li ×2 at 0.0000 0.0000 0.0000; neighbours 6 O at 2.03–2.05 Å
Mn ×4 at 0.8025 0.0000 0.4002; neighbours 6 O at 1.85–1.99 Å, 2 Mn at 2.80 Å
Co ×4 at 0.0975 0.5000 0.8019; neighbours 6 O at 1.81–2.05 Å
O ×4 at 0.8015 0.5000 0.1739; neighbours 2 Mn at 1.91 Å, 1 Co at 2.05 Å, 3 Li at 2.10–2.17 Å
O ×4 at 0.2048 0.5000 0.3716; neighbours 3 Mn at 1.94–1.99 Å, 3 Li at 2.10–2.46 Å
O ×4 at 0.8994 0.0000 0.9771; neighbours 2 Co at 1.89 Å, 4 Li at 1.92–2.05 Å
O ×4 at 0.0085 0.5000 0.7504; neighbours 1 Co at 1.81 Å, 5 Li at 1.89–2.03 Å
O ×4 at 0.1065 0.0000 0.5674; neighbours 1 Mn at 1.85 Å, 2 Co at 1.97 Å, 3 Li at 2.16–2.22 Å
Volume 81.8 Å³ per formula unit, formation energy -1821 kJ/mol

### Li9Co5Mn2O16
Space group Cm (No. 8), 64 atoms in the conventional cell
Cell: a = 9.561 Å, b = 2.805 Å, c = 20.059 Å, β = 98.04 °
Li ×2 at 0.7443 0.5000 0.9328; neighbours 6 O at 2.05–2.46 Å
Li ×2 at 0.7467 0.0000 0.8034; neighbours 6 O at 1.90–2.20 Å
Li ×2 at 0.7351 0.5000 0.6771; neighbours 6 O at 1.93–2.46 Å
Li ×2 at 0.7181 0.0000 0.5494; neighbours 5 O at 2.02 Å
Li ×2 at 0.2535 0.0000 0.4392; neighbours 6 O at 2.00–2.25 Å
Li ×2 at 0.2572 0.5000 0.3167; neighbours 6 O at 1.94–2.19 Å
Li ×2 at 0.2615 0.0000 0.1958; neighbours 6 O at 2.03–2.15 Å
Li ×2 at 0.2690 0.5000 0.0807; neighbours 5 O at 1.95–2.12 Å
Li ×2 at 0.4901 0.5000 0.4937; neighbours 6 O at 2.00–2.15 Å
Mn ×2 at 0.0089 0.0000 0.0063; neighbours 6 O at 1.92–2.27 Å, 2 Mn at 2.81 Å
Mn ×2 at 0.4914 0.0000 0.8720; neighbours 6 O at 1.85–2.02 Å, 2 Mn at 2.81 Å
Co ×2 at 0.5004 0.5000 0.7495; neighbours 6 O at 1.85–2.03 Å
Co ×2 at 0.4744 0.0000 0.6093; neighbours 6 O at 1.76–2.48 Å
Co ×2 at 0.5037 0.0000 0.3754; neighbours 6 O at 1.77–1.99 Å
Co ×2 at 0.5082 0.5000 0.2523; neighbours 6 O at 1.89–1.92 Å
Co ×2 at 0.5174 0.0000 0.1320; neighbours 6 O at 1.89–2.00 Å
O ×2 at 0.4017 0.0000 0.0406; neighbours 2 Mn at 1.92 Å, 1 Co at 2.00 Å, 3 Li at 2.12–2.46 Å
O ×2 at 0.8784 0.0000 0.9024; neighbours 3 Mn at 1.92–2.27 Å, 3 Li at 2.05–2.20 Å
O ×2 at 0.8895 0.5000 0.7862; neighbours 1 Mn at 1.85 Å, 2 Co at 1.96 Å, 3 Li at 2.02–2.46 Å
O ×2 at 0.3897 0.5000 0.6662; neighbours 3 Co at 1.85–2.05 Å, 2 Li at 2.07 Å
O ×2 at 0.3604 0.0000 0.5322; neighbours 1 Co at 1.76 Å, 5 Li at 2.00–2.09 Å
O ×2 at 0.3895 0.5000 0.3991; neighbours 2 Co at 1.88 Å, 4 Li at 1.94–2.14 Å
O ×2 at 0.3979 0.0000 0.2828; neighbours 3 Co at 1.91–1.99 Å, 3 Li at 2.03–2.12 Å
O ×2 at 0.4067 0.5000 0.1624; neighbours 3 Co at 1.91–1.92 Å, 3 Li at 1.95–2.15 Å
O ×2 at 0.6065 0.5000 0.8445; neighbours 2 Mn at 1.91 Å, 1 Co at 2.03 Å, 3 Li at 2.05–2.18 Å
O ×2 at 0.6113 0.0000 0.7242; neighbours 3 Co at 1.87–2.48 Å, 3 Li at 1.90–2.14 Å
O ×2 at 0.6077 0.5000 0.5932; neighbours 4 Li at 1.93–2.15 Å, 2 Co at 1.95 Å
O ×2 at 0.6115 0.0000 0.4548; neighbours 1 Co at 1.77 Å, 5 Li at 2.01–2.04 Å
O ×2 at 0.6108 0.5000 0.3397; neighbours 3 Co at 1.89–1.93 Å, 3 Li at 2.08–2.25 Å
O ×2 at 0.1182 0.5000 0.2198; neighbours 3 Co at 1.89–1.92 Å, 3 Li at 2.06–2.19 Å
O ×2 at 0.1327 0.0000 0.1024; neighbours 2 Co at 1.93 Å, 3 Li at 2.00–2.09 Å, 1 Mn at 2.12 Å
O ×2 at 0.6075 0.0000 0.9641; neighbours 3 Mn at 1.95–2.02 Å, 2 Li at 2.07 Å
Volume 266.3 Å³ per formula unit, formation energy -5599 kJ/mol